## Crystal structures (computed, ±5 kJ/mol per atom)

### Mo3WTe2Se4S2
Space group P3m1 (No. 156), 12 atoms in the conventional cell
Cell: a = 3.299 Å, c = 34.559 Å
Te ×1 at 0.6667 0.3333 0.7099; neighbours 3 Mo at 2.68 Å, 6 Te at 3.30 Å
Te ×1 at 0.6667 0.3333 0.6008; neighbours 3 Mo at 2.68 Å, 6 Te at 3.30 Å
Mo ×1 at 0.6667 0.3333 0.0981; neighbours 6 Se at 2.52 Å
Mo ×1 at 0.6667 0.3333 0.4649; neighbours 6 S at 2.43 Å
Mo ×1 at 0.0000 0.0000 0.6554; neighbours 6 Te at 2.68 Å, 6 Mo at 3.30 Å
W ×1 at 0.0000 0.0000 0.2845; neighbours 6 Se at 2.53 Å
Se ×1 at 0.6667 0.3333 0.3327; neighbours 3 W at 2.53 Å
Se ×1 at 0.0000 0.0000 0.0502; neighbours 3 Mo at 2.52 Å
Se ×1 at 0.0000 0.0000 0.1461; neighbours 3 Mo at 2.53 Å
Se ×1 at 0.6667 0.3333 0.2364; neighbours 3 W at 2.53 Å
S ×1 at 0.0000 0.0000 0.4210; neighbours 3 Mo at 2.43 Å
S ×1 at 0.0000 0.0000 0.5088; neighbours 3 Mo at 2.43 Å
Volume 325.7 Å³ per formula unit, formation energy −707 kJ/mol

### Ba4SiN4
Space group P2_1/c (No. 14), 36 atoms in the conventional cell
Cell: a = 4.127 Å, b = 17.702 Å, c = 11.299 Å, β = 91.45 °
Ba ×4 at 0.5223 0.8742 0.4036; neighbours 5 N at 2.55–3.58 Å
Ba ×4 at 0.2706 0.4606 0.3755; neighbours 6 N at 2.58–3.27 Å
Ba ×4 at 0.1382 0.7814 0.0944; neighbours 4 N at 2.54–2.77 Å
Ba ×4 at 0.3428 0.1427 0.2128; neighbours 6 N at 2.67–3.30 Å
Si ×4 at 0.0178 0.0348 0.4063; neighbours 2 N at 1.66 Å, 1 Si at 2.46 Å
N ×4 at 0.9279 0.1259 0.4155; neighbours 1 Si at 1.66 Å, 5 Ba at 2.77–3.30 Å
N ×4 at 0.1764 0.9859 0.2970; neighbours 1 Si at 1.66 Å, 5 Ba at 2.69–3.58 Å
N ×4 at 0.3438 0.2892 0.2707; neighbours 5 Ba at 2.54–3.27 Å
N ×4 at 0.1861 0.9051 0.9586; neighbours 6 Ba at 2.58–3.05 Å
Volume 206.3 Å³ per formula unit, formation energy −460 kJ/mol

### RbSrCO3F
Space group P-6m2 (No. 187), 7 atoms in the conventional cell
Cell: a = 5.257 Å, c = 4.761 Å
Rb ×1 at 0.6667 0.3333 0.0000; neighbours 6 O at 2.95 Å, 3 F at 3.04 Å
Sr ×1 at 0.0000 0.0000 0.5000; neighbours 2 F at 2.38 Å, 6 O at 2.64 Å
C ×1 at 0.3333 0.6667 0.5000; neighbours 3 O at 1.29 Å
O ×3 at 0.4746 0.9492 0.5000; neighbours 1 C at 1.29 Å, 2 Sr at 2.64 Å, 2 Rb at 2.95 Å
F ×1 at 0.0000 0.0000 0.0000; neighbours 2 Sr at 2.38 Å, 3 Rb at 3.04 Å
Volume 113.9 Å³ per formula unit, formation energy −1811 kJ/mol

### Er2TcAg
Space group Fm-3m (No. 225), 16 atoms in the conventional cell
Cell: a = 6.907 Å
Er ×8 at 0.7500 0.2500 0.7500; neighbours 4 Tc at 2.99 Å, 4 Ag at 2.99 Å, 6 Er at 3.45 Å
Tc ×4 at 0.0000 0.0000 0.5000; neighbours 8 Er at 2.99 Å, 6 Ag at 3.45 Å
Ag ×4 at 0.0000 0.0000 0.0000; neighbours 8 Er at 2.99 Å, 6 Tc at 3.45 Å
Volume 82.4 Å³ per formula unit, formation energy −50 kJ/mol
Same arrangement of atoms: TiCrMn2, Tm2OsAu, MgRh2Ga, Zr2FeCo

### DyRhO3
Space group Pnma (No. 62), 20 atoms in the conventional cell
Cell: a = 5.737 Å, b = 7.557 Å, c = 5.208 Å
Dy ×4 at 0.9164 0.7500 0.0297; neighbours 9 O at 2.22–3.22 Å
Rh ×4 at 0.5000 0.5000 0.0000; neighbours 6 O at 2.03–2.06 Å
O ×8 at 0.6905 0.5609 0.3229; neighbours 2 Rh at 2.05 Å, 3 Dy at 2.26–2.66 Å
O ×4 at 0.0510 0.7500 0.6306; neighbours 2 Rh at 2.03 Å, 3 Dy at 2.22–3.22 Å
Volume 56.4 Å³ per formula unit, formation energy −1185 kJ/mol

### Ba3Al2O12
Space group Ia-3d (No. 230), 136 atoms in the conventional cell
Cell: a = 14.082 Å
Ba ×24 at 0.5000 0.2500 0.8750; neighbours 8 O at 2.74–2.77 Å
Al ×16 at 0.2500 0.7500 0.2500; neighbours 6 O at 1.84 Å
O ×96 at 0.5533 0.3808 0.0088; neighbours 1 Al at 1.84 Å, 2 Ba at 2.74–2.77 Å
Volume 349.1 Å³ per formula unit, formation energy −2264 kJ/mol
Same arrangement of atoms: Ca3Al2O12, Sr3Ga2O12

### NaLaHg2
Space group Fm-3m (No. 225), 16 atoms in the conventional cell
Cell: a = 7.446 Å
Na ×4 at 0.0000 0.0000 0.0000; neighbours 8 Hg at 3.22 Å, 6 La at 3.72 Å
La ×4 at 0.5000 0.5000 0.5000; neighbours 8 Hg at 3.22 Å, 6 Na at 3.72 Å
Hg ×8 at 0.2500 0.2500 0.2500; neighbours 4 La at 3.22 Å, 4 Na at 3.22 Å
Volume 103.2 Å³ per formula unit, formation energy −183 kJ/mol
Same arrangement of atoms: LiGdTl2, SmAu2Tl, DyYHg2, YbPmZn2

### SiO2
Space group Pmn2_1 (No. 31), 96 atoms in the conventional cell
Cell: a = 13.827 Å, b = 4.985 Å, c = 25.126 Å
Si ×2 at 0.5000 0.1865 0.2951; neighbours 4 O at 1.60–1.61 Å
Si ×4 at 0.8037 0.7864 0.8584; neighbours 4 O at 1.60 Å
Si ×4 at 0.2091 0.2039 0.6926; neighbours 4 O at 1.60 Å
Si ×4 at 0.1104 0.1537 0.0372; neighbours 4 O at 1.60–1.62 Å
Si ×4 at 0.8035 0.2995 0.1461; neighbours 4 O at 1.60 Å
Si ×2 at 0.5000 0.2802 0.7793; neighbours 4 O at 1.61 Å
Si ×4 at 0.3897 0.3449 0.4681; neighbours 4 O at 1.60–1.62 Å
Si ×2 at 0.0000 0.3147 0.7254; neighbours 4 O at 1.60–1.62 Å
Si ×4 at 0.7095 0.2859 0.8117; neighbours 4 O at 1.61 Å
Si ×2 at 0.5000 0.7806 0.7095; neighbours 4 O at 1.59–1.61 Å
O ×2 at 0.0000 0.6247 0.7432; neighbours 2 Si at 1.61 Å
O ×4 at 0.6837 0.7746 0.5844; neighbours 2 Si at 1.60 Å
O ×4 at 0.2339 0.0891 0.8516; neighbours 2 Si at 1.61 Å
O ×2 at 0.0000 0.1245 0.7776; neighbours 2 Si at 1.61 Å
O ×4 at 0.5956 0.2206 0.8137; neighbours 2 Si at 1.61 Å
O ×4 at 0.0940 0.7487 0.8296; neighbours 2 Si at 1.60 Å
O ×4 at 0.7632 0.6004 0.1514; neighbours 2 Si at 1.61 Å
O ×4 at 0.0937 0.2803 0.1748; neighbours 2 Si at 1.59 Å
O ×4 at 0.8164 0.7211 0.9205; neighbours 2 Si at 1.60 Å
O ×4 at 0.2500 0.2514 0.7519; neighbours 2 Si at 1.61 Å
O ×4 at 0.2718 0.1009 0.1747; neighbours 2 Si at 1.61 Å
O ×2 at 0.5000 0.3063 0.4479; neighbours 2 Si at 1.62 Å
O ×4 at 0.8729 0.3511 0.9873; neighbours 2 Si at 1.61 Å
O ×2 at 0.0000 0.1824 0.0580; neighbours 2 Si at 1.62 Å
O ×4 at 0.5947 0.7436 0.1905; neighbours 2 Si at 1.60 Å
O ×2 at 0.5000 0.5904 0.7613; neighbours 2 Si at 1.61 Å
O ×4 at 0.6302 0.1487 0.5178; neighbours 2 Si at 1.61 Å
O ×2 at 0.5000 0.0910 0.7272; neighbours 2 Si at 1.61 Å
O ×4 at 0.2261 0.4107 0.3313; neighbours 2 Si at 1.61 Å
Volume 54.1 Å³ per formula unit, formation energy −914 kJ/mol